Relaxed crystal structure (computed, from a machine-learned potential, ±5 kJ/mol per atom)

EuNiGe2
Space group Cmcm (No. 63), 16 atoms in the conventional cell
Cell: a = 4.267 Å, b = 16.931 Å, c = 4.141 Å
Eu ×4 at 0.0000 0.1081 0.7500; neighbours 10 Ge at 3.17–3.33 Å, 5 Ni at 3.22–3.58 Å, 6 Eu at 4.14–4.27 Å
Ni ×4 at 0.0000 0.3193 0.7500; neighbours 5 Ge at 2.33–2.43 Å, 5 Eu at 3.22–3.58 Å
Ge ×4 at 0.0000 0.4572 0.7500; neighbours 1 Ni at 2.33 Å, 2 Ge at 2.53 Å, 6 Eu at 3.17–3.33 Å
Ge ×4 at 0.5000 0.2503 0.7500; neighbours 4 Ni at 2.38–2.43 Å, 4 Eu at 3.17–3.22 Å
Volume 74.8 Å³ per formula unit, formation energy -247 kJ/mol

Relaxed crystal structures

Eu2NiGe3
Space group P3m1 (No. 156), 6 atoms in the conventional cell
Cell: a = 4.098 Å, c = 9.235 Å
Eu ×1 at 0.0000 0.0000 0.0210; neighbours 9 Ge at 3.12–3.80 Å, 3 Ni at 3.18 Å, 7 Eu at 4.10–4.23 Å
Eu ×1 at 0.0000 0.0000 0.4787; neighbours 9 Ge at 3.12–3.80 Å, 3 Ni at 3.17 Å, 7 Eu at 4.10–4.23 Å
Ni ×1 at 0.3333 0.6667 0.2507; neighbours 3 Ge at 2.37 Å, 6 Eu at 3.17 Å
Ge ×1 at 0.3333 0.6667 0.6990; neighbours 3 Ge at 2.55 Å, 6 Eu at 3.12–3.80 Å
Ge ×1 at 0.6667 0.3333 0.2497; neighbours 3 Ni at 2.37 Å, 6 Eu at 3.17 Å
Ge ×1 at 0.6667 0.3333 0.8009; neighbours 3 Ge at 2.55 Å, 6 Eu at 3.12–3.80 Å
Volume 134.3 Å³ per formula unit, formation energy -330 kJ/mol

EuNi2Ge2
Space group I4/mmm (No. 139), 10 atoms in the conventional cell
Cell: a = 4.099 Å, c = 10.038 Å
Eu ×2 at 0.5000 0.5000 0.5000; neighbours 10 Ge at 3.19–3.69 Å, 8 Ni at 3.24 Å, 4 Eu at 4.10 Å
Ni ×4 at 0.5000 0.0000 0.2500; neighbours 4 Ge at 2.36 Å, 4 Ni at 2.90 Å, 4 Eu at 3.24 Å
Ge ×4 at 0.5000 0.5000 0.1325; neighbours 4 Ni at 2.36 Å, 1 Ge at 2.66 Å, 5 Eu at 3.19–3.69 Å
Volume 84.3 Å³ per formula unit, formation energy -293 kJ/mol
Same arrangement of atoms: SmFe2Si2, CaNi2P2, SmRh2Si2, EuNi2P2

Eu2GeO5
Space group P2_1/c (No. 14), 32 atoms in the conventional cell
Cell: a = 9.288 Å, b = 7.105 Å, c = 6.830 Å, β = 105.65 °
Eu ×4 at 0.5215 0.3713 0.2326; neighbours 7 O at 2.26–2.56 Å
Eu ×4 at 0.8696 0.1339 0.5503; neighbours 8 O at 2.29–2.67 Å
Ge ×4 at 0.1968 0.4117 0.4754; neighbours 4 O at 1.71–1.78 Å
O ×4 at 0.3890 0.3685 0.5040; neighbours 1 Ge at 1.77 Å, 3 Eu at 2.41–2.56 Å
O ×4 at 0.1033 0.9426 0.7759; neighbours 1 Ge at 1.74 Å, 3 Eu at 2.37–2.67 Å
O ×4 at 0.8877 0.7941 0.4881; neighbours 1 Ge at 1.71 Å, 2 Eu at 2.39–2.46 Å
O ×4 at 0.2151 0.5860 0.6684; neighbours 1 Ge at 1.78 Å, 3 Eu at 2.29–2.48 Å
O ×4 at 0.3904 0.6170 0.0652; neighbours 4 Eu at 2.26–2.39 Å
Volume 108.5 Å³ per formula unit, formation energy -2315 kJ/mol